Polymorphs of NaV13O18 (calculated, ±7 meV/atom)

a) P1, 331.3 Å³ per formula unit, energy above the lowest 0 meV/atom; a = 7.069 Å, b = 7.722 Å, c = 7.724 Å, α = 111.1 °, β = 107.8 °, γ = 107.8 °
   Na: 6 O at 2.58–3.04 Å
   V: 6 O at 1.96–2.09 Å, 0 to 3 V at 2.53–2.86 Å
   O: 4 to 5 V at 1.96–2.09 Å, 0 to 1 Na at 2.58–3.04 Å

b) R-3, 330.6 Å³ per formula unit, energy above the lowest 1 meV/atom; a = 12.740 Å, c = 7.055 Å
   Na: 12 O at 3.00 Å
   V: 6 O at 1.96–2.09 Å, 0 to 3 V at 2.52–2.86 Å
   O: 4 to 5 V at 1.96–2.09 Å, 0 to 1 Na at 3.00 Å

* * *

Polymorphs of NaV2O5

1) Pmn2_1, 96.5 Å³ per formula unit, relative energy 4 meV/atom; a = 3.609 Å, b = 4.755 Å, c = 11.242 Å
   Na: 8 O at 2.41–2.63 Å
   V: 5 O at 1.61–1.97 Å
   O: 1 to 3 V at 1.61–1.97 Å, 1 to 2 Na at 2.41–2.63 Å
2) C2/c, 96.6 Å³ per formula unit, relative energy 0 meV/atom; a = 7.195 Å, b = 19.028 Å, c = 11.841 Å, β = 107.6 °
   Na: 8 O at 2.39–2.62 Å
   V: 5 O at 1.61–2.00 Å
   O: 1 to 3 V at 1.61–2.00 Å, 1 to 2 Na at 2.39–2.62 Å
3) Pnma, 104.4 Å³ per formula unit, relative energy 8 meV/atom; a = 9.690 Å, b = 3.604 Å, c = 11.951 Å
   Na: 6 O at 2.25–2.42 Å
   V: 5 O at 1.61–1.98 Å
   O: 1 to 3 V at 1.61–1.98 Å, 0 to 2 Na at 2.25–2.42 Å
4) Cmc2_1, 112.0 Å³ per formula unit, relative energy 44 meV/atom; a = 3.626 Å, b = 11.004 Å, c = 11.229 Å
   Na: 6 O at 2.27–2.59 Å
   V: 5 O at 1.60–1.97 Å
   O: 1 to 3 V at 1.60–1.97 Å, 1 to 2 Na at 2.27–2.59 Å
5) Pmn2_1, 109.8 Å³ per formula unit, relative energy 51 meV/atom; a = 3.673 Å, b = 5.803 Å, c = 10.300 Å
   Na: 6 O at 2.38–2.75 Å
   V: 5 O at 1.60–1.97 Å
   O: 1 to 3 V at 1.60–1.97 Å, 0 to 2 Na at 2.38–2.75 Å
6) P2_1/m, 97.1 Å³ per formula unit, relative energy 3 meV/atom; a = 4.783 Å, b = 3.597 Å, c = 11.289 Å, β = 90.7 °
   Na: 8 O at 2.42–2.74 Å
   V: 5 O at 1.61–1.99 Å
   O: 1 to 3 V at 1.61–1.99 Å, 1 to 2 Na at 2.42–2.74 Å

* * *

Polymorphs of NaV2Se4 (±5 kJ/mol)

1) Pm, 151.0 Å³ per formula unit, energy above the lowest 0.0 kJ/mol; a = 6.032 Å, b = 3.443 Å, c = 7.798 Å, β = 111.2 °
   Na (0.663, 0.000, 0.493): 6 Se at 2.85–3.10 Å
   V (0.969, 0.500, 0.006): 6 Se at 2.47–2.56 Å
   V (0.533, 0.000, 0.995): 6 Se at 2.47–2.56 Å
   Se (0.561, 0.500, 0.774): 3 V at 2.47 Å, 2 Na at 3.02 Å
   Se (0.084, 0.000, 0.813): 3 V at 2.54–2.56 Å, 1 Na at 2.85 Å
   Se (0.417, 0.500, 0.187): 3 V at 2.54–2.56 Å, 2 Na at 2.88 Å
   Se (0.939, 0.000, 0.227): 3 V at 2.47–2.49 Å, 1 Na at 3.10 Å
2) R3m, 146.2 Å³ per formula unit, energy above the lowest 36.3 kJ/mol; a = 3.526 Å, c = 40.748 Å
   Na (0.667, 0.333, 0.250): 6 Se at 2.92 Å
   V (0.000, 0.000, 0.006): 6 Se at 2.50–2.55 Å
   V (0.333, 0.667, 0.161): 6 Se at 2.50–2.55 Å
   Se (0.000, 0.000, 0.199): 3 V at 2.55 Å, 3 Na at 2.92 Å
   Se (0.667, 0.333, 0.042): 3 V at 2.50 Å
   Se (0.000, 0.000, 0.302): 3 V at 2.55 Å, 3 Na at 2.93 Å
   Se (0.667, 0.333, 0.125): 3 V at 2.50 Å